Crystal structures (calculated, machine-learned potential, ±0.03 eV per atom)

### Cu2Cr3TaS8
Space group P1 (No. 1), 28 atoms in the conventional cell
Cell: a = 5.967 Å, b = 6.883 Å, c = 12.460 Å, α = 90.29 °, β = 99.88 °, γ = 90.26 °
Ta ×1 at 0.2223 0.0024 0.2465; neighbours 6 S at 2.38–2.54 Å, 1 Cu at 2.67 Å
Ta ×1 at 0.2316 0.7283 0.7377; neighbours 6 S at 2.38–2.53 Å
Cr ×1 at 0.7525 0.0052 0.7522; neighbours 6 S at 2.36–2.47 Å
Cr ×1 at 0.2532 0.5009 0.2589; neighbours 6 S at 2.36–2.50 Å
Cr ×1 at 0.7545 0.4980 0.7505; neighbours 6 S at 2.37–2.46 Å
Cr ×1 at 0.7489 0.7508 0.2518; neighbours 6 S at 2.36–2.43 Å
Cr ×1 at 0.2509 0.2484 0.7495; neighbours 6 S at 2.37–2.47 Å
Cr ×1 at 0.7487 0.2501 0.2520; neighbours 6 S at 2.37–2.43 Å
Cu ×1 at 0.5064 0.0059 0.9629; neighbours 4 S at 2.21–2.40 Å
Cu ×1 at 0.0160 0.5069 0.5400; neighbours 4 S at 2.22–2.39 Å
Cu ×1 at 0.3271 0.0038 0.4638; neighbours 4 S at 2.19–2.37 Å, 1 Ta at 2.67 Å
Cu ×1 at 0.1962 0.5001 0.0396; neighbours 4 S at 2.19–2.37 Å
S ×1 at 0.4600 0.7517 0.3639; neighbours 1 Cu at 2.35 Å, 2 Cr at 2.37–2.40 Å, 1 Ta at 2.54 Å
S ×1 at 0.8806 0.2506 0.6405; neighbours 3 Cr at 2.38 Å, 1 Cu at 2.39 Å
S ×1 at 0.0354 0.2536 0.1348; neighbours 1 Cu at 2.37 Å, 1 Ta at 2.38 Å, 2 Cr at 2.43–2.50 Å
S ×1 at 0.6188 0.7504 0.8577; neighbours 1 Cu at 2.36 Å, 2 Cr at 2.41 Å, 1 Ta at 2.53 Å
S ×1 at 0.0363 0.7450 0.1352; neighbours 1 Cu at 2.36 Å, 1 Ta at 2.39 Å, 2 Cr at 2.43–2.50 Å
S ×1 at 0.6252 0.2527 0.8587; neighbours 1 Cu at 2.32 Å, 3 Cr at 2.36–2.41 Å
S ×1 at 0.4610 0.2535 0.3641; neighbours 1 Cu at 2.34 Å, 2 Cr at 2.37–2.39 Å, 1 Ta at 2.53 Å
S ×1 at 0.8624 0.7524 0.6302; neighbours 1 Cu at 2.30 Å, 1 Ta at 2.38 Å, 2 Cr at 2.46 Å
S ×1 at 0.5443 0.9991 0.1423; neighbours 1 Cu at 2.21 Å, 2 Cr at 2.39 Å, 1 Ta at 2.50 Å
S ×1 at 0.1277 0.9977 0.8589; neighbours 2 Cr at 2.39 Å, 1 Cu at 2.40 Å, 1 Ta at 2.53 Å
S ×1 at 0.9517 0.5019 0.3590; neighbours 1 Cu at 2.22 Å, 3 Cr at 2.36–2.38 Å
S ×1 at 0.3884 0.4915 0.6306; neighbours 1 Cu at 2.32 Å, 1 Ta at 2.39 Å, 2 Cr at 2.42–2.47 Å
S ×1 at 0.9478 0.0019 0.3685; neighbours 1 Cu at 2.37 Å, 1 Ta at 2.42 Å, 2 Cr at 2.42 Å
S ×1 at 0.3824 0.0035 0.6422; neighbours 1 Cu at 2.19 Å, 2 Cr at 2.37–2.39 Å, 1 Ta at 2.49 Å
S ×1 at 0.5490 0.4992 0.1463; neighbours 1 Cu at 2.29 Å, 3 Cr at 2.36–2.44 Å
S ×1 at 0.1208 0.4947 0.8614; neighbours 1 Cu at 2.19 Å, 2 Cr at 2.38–2.40 Å, 1 Ta at 2.40 Å
Volume 252.1 Å³ per formula unit, formation energy -11.56 eV per formula unit

### Cu2Cr3TaS8
Space group Pmc2_1 (No. 26), 28 atoms in the conventional cell
Cell: a = 6.977 Å, b = 5.726 Å, c = 11.929 Å
Ta ×2 at 0.5000 0.7749 0.2451; neighbours 6 S at 2.36–2.53 Å, 1 Cu at 2.80 Å
Cr ×4 at 0.7541 0.2592 0.0001; neighbours 6 S at 2.34–2.48 Å
Cr ×2 at 0.0000 0.7298 0.7568; neighbours 6 S at 2.35–2.48 Å
Cu ×2 at 0.5000 0.8519 0.8964; neighbours 4 S at 2.21–2.40 Å, 1 Ta at 2.80 Å
Cu ×2 at 0.0000 0.6706 0.0906; neighbours 4 S at 2.19–2.28 Å
S ×4 at 0.7657 0.0165 0.8312; neighbours 1 Cu at 2.22 Å, 1 Ta at 2.43 Å, 2 Cr at 2.45–2.48 Å
S ×4 at 0.7431 0.4867 0.1699; neighbours 1 Cu at 2.28 Å, 2 Cr at 2.41 Å, 1 Ta at 2.53 Å
S ×2 at 0.0000 0.4950 0.9210; neighbours 1 Cu at 2.26 Å, 3 Cr at 2.38 Å
S ×2 at 0.5000 0.0109 0.0825; neighbours 1 Ta at 2.36 Å, 1 Cu at 2.40 Å, 2 Cr at 2.48 Å
S ×2 at 0.5000 0.4679 0.9162; neighbours 1 Cu at 2.21 Å, 2 Cr at 2.36 Å, 1 Ta at 2.47 Å
S ×2 at 0.0000 0.0537 0.0893; neighbours 1 Cu at 2.19 Å, 3 Cr at 2.34 Å
Volume 238.3 Å³ per formula unit, formation energy -11.47 eV per formula unit